# Relaxed crystal structures (calculated, ±0.7 kcal/mol per atom)

### Na2HgAlCl6
Space group Fm-3m (No. 225), 40 atoms in the conventional cell
Cell: a = 10.189 Å
Na ×8 at 0.7500 0.7500 0.2500
Al ×4 at 0.0000 0.0000 0.5000
Hg ×4 at 0.0000 0.0000 0.0000
Cl ×24 at 0.2272 0.0000 0.5000
Volume 264.4 Å³ per formula unit, formation energy -330 kcal/mol

### Hg2AlSbCl4
Space group Pbcn (No. 60), 64 atoms in the conventional cell
Cell: a = 11.883 Å, b = 8.771 Å, c = 17.559 Å
Al ×8 at 0.6063 0.5836 0.6245
Hg ×4 at 0.5000 0.0393 0.7500
Hg ×8 at 0.2671 0.3250 0.6236
Hg ×4 at 0.5000 0.0000 0.0000
Sb ×8 at 0.1238 0.4405 0.1242
Cl ×8 at 0.4227 0.6410 0.3361
Cl ×8 at 0.9609 0.8411 0.4378
Cl ×8 at 0.8592 0.2342 0.7175
Cl ×8 at 0.7500 0.0920 0.5512
Volume 228.7 Å³ per formula unit, formation energy -211 kcal/mol